Crystal structures of CuSe2 (calculated, ±7 meV/atom)

a) Pnnm, 57.5 Å³ per formula unit, relative energy 8 meV/atom
   Cu: 6 Se at 2.54–2.56 Å
   Se: 1 Se at 2.32 Å, 3 Cu at 2.54–2.56 Å
b) Pa-3, 56.3 Å³ per formula unit, relative energy 0 meV/atom
   Cu: 6 Se at 2.55 Å
   Se: 1 Se at 2.32 Å, 3 Cu at 2.55 Å

---

Relaxed crystal structure (±0.03 eV per atom)

### CuPSe2
Space group P3m1 (No. 156), 4 atoms in the conventional cell
Cell: a = 4.193 Å, c = 5.741 Å
Cu ×1 at 0.6667 0.3333 0.4849
P ×1 at 0.3333 0.6667 0.9899
Se ×1 at 0.6667 0.3333 0.9046
Se ×1 at 0.3333 0.6667 0.3806
Volume 87.4 Å³ per formula unit, formation energy 0.04 eV per formula unit

---

Median bond lengths in relaxed crystals

Cu–Se: neighbours 2; average length, median 2.29 Å; average length, middle 80% 2.27–2.32 Å; crystals 12; example Cu2Re3Se6. Cu–Se: neighbours 3; average length, median 2.38 Å; average length, middle 80% 2.35–2.46 Å; crystals 65; example CsCuPSe3. Cu–Se: neighbours 4; average length, median 2.46 Å; average length, middle 80% 2.40–2.56 Å; crystals 446; example CuPr2InSe5. Cu–Se: neighbours 6; average length, median 2.65 Å; average length, middle 80% 2.55–2.95 Å; crystals 18; example CuInP2Se6.